Relaxed crystal structure (calculated, ±5 kJ/mol per atom)

### Er2ZnGa
Space group Fm-3m (No. 225), 16 atoms in the conventional cell
Cell: a = 6.990 Å
Er ×8 at 0.2500 0.7500 0.2500
Zn ×4 at 0.5000 0.0000 0.0000
Ga ×4 at 0.0000 0.5000 0.5000
Volume 85.4 Å³ per formula unit, formation energy -212 kJ/mol


Relaxed crystal structures (±0.05 eV per atom)

### Tb3Pd4
Space group R-3 (No. 148), 42 atoms in the conventional cell
Cell: a = 13.155 Å, c = 5.671 Å
Tb ×18 at 0.4560 0.2919 0.5693; neighbours 9 Pd at 2.84–3.30 Å, 9 Tb at 3.44–4.41 Å
Pd ×3 at 0.6667 0.3333 0.3333; neighbours 2 Pd at 2.84 Å, 6 Tb at 2.87 Å
Pd ×3 at 0.6667 0.3333 0.8333; neighbours 2 Pd at 2.84 Å, 6 Tb at 2.95 Å
Pd ×18 at 0.4488 0.0628 0.6125; neighbours 7 Tb at 2.84–3.30 Å, 3 Pd at 2.90–2.96 Å
Volume 141.7 Å³ per formula unit, formation energy -6.53 eV per formula unit

### Ca2H2S2O9
Space group P3_1 (No. 144), 45 atoms in the conventional cell
Cell: a = 6.883 Å, c = 12.584 Å
Ca ×3 at 0.4563 0.4590 0.3083; neighbours 8 O at 2.36–2.67 Å
Ca ×3 at 0.9931 0.5633 0.4758; neighbours 9 O at 2.38–2.62 Å
H ×3 at 0.9127 0.8994 0.2197; neighbours 1 O at 0.97 Å
H ×3 at 0.0669 0.0797 0.1403; neighbours 1 O at 0.97 Å
S ×3 at 0.4520 0.4496 0.0594; neighbours 4 O at 1.47 Å
S ×3 at 0.0066 0.5640 0.2244; neighbours 4 O at 1.47 Å
O ×3 at 0.2581 0.4112 0.9951; neighbours 1 S at 1.47 Å, 2 Ca at 2.36–2.62 Å
O ×3 at 0.5156 0.6358 0.1343; neighbours 1 S at 1.47 Å, 2 Ca at 2.39–2.44 Å
O ×3 at 0.3966 0.2505 0.1247; neighbours 1 S at 1.47 Å, 2 Ca at 2.51–2.64 Å
O ×3 at 0.6357 0.5001 0.9845; neighbours 1 S at 1.47 Å, 2 Ca at 2.39–2.51 Å
O ×3 at 0.8684 0.6245 0.2921; neighbours 1 S at 1.48 Å, 2 Ca at 2.48–2.57 Å
O ×3 at 0.1640 0.7564 0.1596; neighbours 1 S at 1.47 Å, 2 Ca at 2.45–2.67 Å
O ×3 at 0.1230 0.4892 0.2972; neighbours 1 S at 1.47 Å, 2 Ca at 2.41–2.56 Å
O ×3 at 0.8634 0.3871 0.1487; neighbours 1 S at 1.47 Å, 2 Ca at 2.38–2.41 Å
O ×3 at 0.9283 0.0254 0.1791; neighbours 2 H at 0.97 Å, 1 Ca at 2.45 Å
Volume 172.1 Å³ per formula unit, formation energy -33.27 eV per formula unit

### TlMgCl3
Space group Pnma (No. 62), 20 atoms in the conventional cell
Cell: a = 6.945 Å, b = 9.903 Å, c = 6.949 Å
Mg ×4 at 0.5000 0.5000 0.5000; neighbours 6 Cl at 2.48 Å
Tl ×4 at 0.0203 0.7500 0.4980; neighbours 8 Cl at 3.23–3.49 Å
Cl ×8 at 0.2787 0.5177 0.2213; neighbours 2 Mg at 2.48 Å, 3 Tl at 3.23–3.49 Å
Cl ×4 at 0.9988 0.7500 0.9647; neighbours 2 Mg at 2.49 Å, 2 Tl at 3.25–3.33 Å
Volume 119.5 Å³ per formula unit, formation energy -8.87 eV per formula unit